## Crystal structures (computed, from a machine-learned potential, ±0.03 eV/atom)

MgMn8O8F8
Space group P1 (No. 1), 25 atoms in the conventional cell
Cell: a = 4.669 Å, b = 4.812 Å, c = 12.297 Å, α = 87.94 °, β = 88.73 °, γ = 88.42 °
Mg ×1 at 0.5012 0.9707 0.3752
Mn ×1 at 0.9536 0.9792 0.9964
Mn ×1 at 0.0216 0.0610 0.7573
Mn ×1 at 0.9531 0.9787 0.5205
Mn ×1 at 0.0175 0.0613 0.2368
Mn ×1 at 0.5457 0.4645 0.3761
Mn ×1 at 0.4631 0.5460 0.8777
Mn ×1 at 0.5236 0.4943 0.6347
Mn ×1 at 0.5146 0.4687 0.1204
O ×1 at 0.8337 0.2414 0.6403
O ×1 at 0.8353 0.1962 0.3811
O ×1 at 0.7910 0.1887 0.1081
O ×1 at 0.3241 0.3420 0.7578
O ×1 at 0.3857 0.2776 0.2589
O ×1 at 0.6529 0.6918 0.9994
O ×1 at 0.6500 0.6766 0.4941
O ×1 at 0.1645 0.8333 0.8765
F ×1 at 0.7732 0.2527 0.8778
F ×1 at 0.2641 0.2711 0.0001
F ×1 at 0.3384 0.1997 0.4928
F ×1 at 0.7132 0.7665 0.7510
F ×1 at 0.6859 0.7482 0.2589
F ×1 at 0.2179 0.7816 0.6341
F ×1 at 0.1957 0.7311 0.3705
F ×1 at 0.1945 0.7491 0.1304
Volume 276.0 Å³ per formula unit, formation energy -2.371 eV/atom

MgMn8O13F3
Space group P1 (No. 1), 25 atoms in the conventional cell
Cell: a = 5.564 Å, b = 6.485 Å, c = 7.164 Å, α = 93.66 °, β = 96.47 °, γ = 90.72 °
Mg ×1 at 0.5516 0.6140 0.3315
Mn ×1 at 0.3865 0.1115 0.3269
Mn ×1 at 0.8526 0.3628 0.1184
Mn ×1 at 0.1614 0.1150 0.8489
Mn ×1 at 0.0740 0.6498 0.4170
Mn ×1 at 0.8443 0.8868 0.1205
Mn ×1 at 0.8550 0.3625 0.6272
Mn ×1 at 0.6149 0.8777 0.6258
Mn ×1 at 0.3716 0.6312 0.8589
O ×1 at 0.1327 0.0715 0.1257
O ×1 at 0.6575 0.1268 0.1547
O ×1 at 0.5989 0.1563 0.5573
O ×1 at 0.5874 0.6843 0.0774
O ×1 at 0.8394 0.4374 0.3743
O ×1 at 0.0395 0.6408 0.1489
O ×1 at 0.0887 0.1746 0.6004
O ×1 at 0.8317 0.8299 0.4257
O ×1 at 0.0986 0.5801 0.6633
O ×1 at 0.9002 0.3048 0.8723
O ×1 at 0.3518 0.8387 0.4272
O ×1 at 0.6068 0.5934 0.6455
O ×1 at 0.3945 0.9076 0.8012
F ×1 at 0.3081 0.4136 0.3449
F ×1 at 0.3891 0.3596 0.9239
F ×1 at 0.8678 0.8991 0.8224
Volume 256.3 Å³ per formula unit, formation energy -2.066 eV/atom

MgMn6O7F5
Space group P1 (No. 1), 19 atoms in the conventional cell
Cell: a = 5.084 Å, b = 5.524 Å, c = 7.679 Å, α = 85.82 °, β = 83.78 °, γ = 79.90 °
Mg ×1 at 0.0231 0.9645 0.4920
Mn ×1 at 0.4636 0.4501 0.0029
Mn ×1 at 0.5257 0.8285 0.6807
Mn ×1 at 0.4864 0.1647 0.3325
Mn ×1 at 0.0297 0.3606 0.6997
Mn ×1 at 0.8673 0.5837 0.2672
Mn ×1 at 0.0031 0.0328 0.0234
O ×1 at 0.8079 0.7816 0.0800
O ×1 at 0.7385 0.2725 0.1439
O ×1 at 0.6944 0.5005 0.7996
O ×1 at 0.7105 0.8571 0.4139
O ×1 at 0.3002 0.1429 0.5614
O ×1 at 0.2649 0.4412 0.2269
O ×1 at 0.1941 0.2736 0.9058
F ×1 at 0.8378 0.3456 0.4706
F ×1 at 0.8466 0.0115 0.7368
F ×1 at 0.2865 0.7891 0.9230
F ×1 at 0.2005 0.6539 0.5844
F ×1 at 0.2054 0.9622 0.2552
Volume 210.8 Å³ per formula unit, formation energy -2.369 eV/atom